## Crystal structures of BaHP3NO9 (calculated, machine-learned potential, ±2 kcal/mol)

1) P2_1/c, 269.3 Å³ per formula unit, relative energy 44.3 kcal/mol; a = 7.445 Å, b = 12.484 Å, c = 11.916 Å, β = 103.4 °
   Ba: 6 O at 2.59–2.78 Å
   P: 4 O at 1.45–1.64 Å
   N: 1 N at 1.22 Å, 1 O at 1.40 Å
   O: 1 to 2 P at 1.45–1.64 Å, 0 to 2 Ba at 2.59–2.78 Å, 0 to 1 N at 1.40 Å
2) P2_1/c, 223.8 Å³ per formula unit, relative energy 0.0 kcal/mol; a = 5.791 Å, b = 13.811 Å, c = 11.236 Å, β = 95.1 °
   Ba: 6 O at 2.62–2.78 Å
   P: 4 O at 1.46–1.65 Å
   H: 1 N at 1.03 Å
   N: 1 H at 1.03 Å, 1 O at 1.38 Å
   O: 0 to 1 N at 1.38 Å, 1 to 2 P at 1.46–1.65 Å, 0 to 2 Ba at 2.62–2.78 Å

## Crystal structures of BaHg2Bi (±7 meV/atom)

A) R3m, 126.1 Å³ per formula unit, relative energy 63 meV/atom; a = 4.996 Å, c = 17.476 Å
   Ba (0.000, 0.000, 0.866): 10 Hg at 3.33–4.29 Å, 4 Bi at 3.51–3.82 Å, 6 Ba at 5.00 Å
   Hg (0.333, 0.667, 0.772): 3 Hg at 3.05 Å, 4 Ba at 3.33–4.17 Å
   Hg (0.667, 0.333, 0.714): 3 Hg at 3.05 Å, 3 Bi at 3.11 Å, 6 Ba at 3.92–4.29 Å
   Bi (0.000, 0.000, 0.648): 3 Hg at 3.11 Å, 4 Ba at 3.51–3.82 Å

B) Fm-3m, 119.6 Å³ per formula unit, relative energy 0 meV/atom; a = 7.821 Å
   Ba (0.000, 0.000, 0.000): 8 Hg at 3.39 Å, 6 Bi at 3.91 Å
   Hg (0.250, 0.250, 0.750): 4 Bi at 3.39 Å, 4 Ba at 3.39 Å
   Bi (0.000, 0.500, 0.000): 8 Hg at 3.39 Å, 6 Ba at 3.91 Å

## Crystal structures of BaHgO2 (±0.6 kcal/mol)

a) R-3m, 93.6 Å³ per formula unit, relative energy 0.0 kcal/mol; a = 4.096 Å, c = 19.323 Å
   Ba (0.667, 0.333, 0.833): 6 O at 2.68 Å
   Hg (0.000, 0.000, 0.000): 2 O at 1.96 Å
   O (0.000, 0.000, 0.899): 1 Hg at 1.96 Å, 3 Ba at 2.68 Å

b) P6_322, 83.0 Å³ per formula unit, relative energy 4.7 kcal/mol; a = 6.794 Å, c = 12.464 Å
   Ba (0.667, 0.333, 0.467): 6 O at 2.64–2.75 Å
   Ba (0.000, 0.000, 0.000): 6 O at 2.65 Å
   Hg (0.826, 0.652, 0.750): 2 O at 1.97 Å
   O (0.686, 0.037, 0.611): 1 Hg at 1.97 Å, 3 Ba at 2.64–2.75 Å

## Crystal structures of BaIn2Te4 (±5 kJ/mol)

a) I422, 253.8 Å³ per formula unit, relative energy 9.3 kJ/mol
   Ba: 8 Te at 3.58 Å, 4 In at 4.24 Å
   In: 4 Te at 2.80 Å, 2 In at 3.54 Å, 2 Ba at 4.24 Å
   Te: 2 In at 2.80 Å, 2 Ba at 3.58 Å
b) Cccm, 256.2 Å³ per formula unit, relative energy 0.0 kJ/mol
   Ba: 8 Te at 3.54–3.58 Å, 4 In at 4.33 Å
   In: 4 Te at 2.77–2.83 Å, 2 Ba at 4.33 Å
   Te: 2 In at 2.80 Å, 2 Ba at 3.58 Å
   Te: 2 In at 2.77–2.83 Å, 2 Ba at 3.54 Å

## Crystal structures of BaIrO3 (±0.8 kcal/mol)

1) C2/c, 67.3 Å³ per formula unit, relative energy 2.8 kcal/mol
   Ba: 12 O at 2.61–3.37 Å
   Ir: 6 O at 1.99–2.04 Å
   O: 2 Ir at 1.99–2.04 Å, 4 Ba at 2.61–3.37 Å
2) Pm-3m, 64.5 Å³ per formula unit, relative energy 10.0 kcal/mol
   Ba: 12 O at 2.84 Å
   Ir: 6 O at 2.01 Å
   O: 2 Ir at 2.01 Å, 4 Ba at 2.84 Å
3) C2/m, 69.0 Å³ per formula unit, relative energy 0.0 kcal/mol
   Ba: 12 O at 2.62–3.48 Å
   Ir: 6 O at 2.00–2.04 Å, 1 to 2 Ir at 2.53 Å
   O: 2 Ir at 2.00–2.04 Å, 4 Ba at 2.62–3.48 Å

## Crystal structures of BaLa2O4 (±1.1 kcal/mol)

A) Cmcm, 127.1 Å³ per formula unit, relative energy 6.9 kcal/mol
   Ba: 8 O at 2.59–3.23 Å
   La: 6 O at 2.35–2.56 Å
   O: 2 to 4 La at 2.35–2.56 Å, 2 Ba at 2.59–3.23 Å

B) Pnma, 123.5 Å³ per formula unit, relative energy 0.0 kcal/mol
   Ba: 8 O at 2.79–3.10 Å
   La: 6 to 7 O at 2.35–3.41 Å
   O: 3 to 4 La at 2.35–3.41 Å, 2 Ba at 2.79–3.10 Å

C) Cc, 137.4 Å³ per formula unit, relative energy 11.9 kcal/mol
   Ba: 6 to 7 O at 2.56–3.55 Å
   La: 5 to 6 O at 2.29–2.58 Å
   O: 2 to 4 La at 2.29–2.58 Å, 0 to 3 Ba at 2.56–3.55 Å

D) Fd-3m, 142.9 Å³ per formula unit, relative energy 5.4 kcal/mol
   Ba: 4 O at 2.58 Å
   La: 6 O at 2.44 Å
   O: 3 La at 2.44 Å, 1 Ba at 2.58 Å